# Crystal structures (calculated, ±0.05 eV per atom)

### Sr3LaBr9
Space group Pc (No. 7), 52 atoms in the conventional cell
Cell: a = 7.667 Å, b = 7.102 Å, c = 30.015 Å, β = 91.90 °
Sr ×2 at 0.6684 0.4676 0.0685
Sr ×2 at 0.7045 0.4935 0.3078
Sr ×2 at 0.3195 0.4807 0.4322
Sr ×2 at 0.2833 0.4837 0.1919
Sr ×2 at 0.2113 0.0194 0.3078
Sr ×2 at 0.1743 0.0211 0.0693
La ×2 at 0.7909 0.0178 0.1931
La ×2 at 0.8207 0.0375 0.4324
Br ×2 at 0.9783 0.3058 0.1314
Br ×2 at 0.9912 0.3177 0.2495
Br ×2 at 0.0025 0.3150 0.3708
Br ×2 at 0.8977 0.2262 0.0081
Br ×2 at 0.8426 0.8319 0.1036
Br ×2 at 0.8385 0.8893 0.2945
Br ×2 at 0.6532 0.6323 0.2026
Br ×2 at 0.6490 0.6851 0.3999
Br ×2 at 0.5889 0.2532 0.4909
Br ×2 at 0.4923 0.1789 0.1325
Br ×2 at 0.5029 0.1871 0.2496
Br ×2 at 0.5168 0.1917 0.3711
Br ×2 at 0.4006 0.2543 0.0095
Br ×2 at 0.3394 0.6561 0.1000
Br ×2 at 0.3302 0.6162 0.2985
Br ×2 at 0.1555 0.8883 0.2019
Br ×2 at 0.1376 0.8426 0.3999
Br ×2 at 0.0791 0.2500 0.4908
Volume 408.4 Å³ per formula unit, formation energy -31.11 eV per formula unit

---

### La2Ni4Ge3P
Space group P4mm (No. 99), 10 atoms in the conventional cell
Cell: a = 4.113 Å, c = 9.861 Å
La ×1 at 0.0000 0.0000 0.0056
La ×1 at 0.5000 0.5000 0.4967
Ni ×2 at 0.0000 0.5000 0.2420
Ni ×2 at 0.5000 0.0000 0.7537
Ge ×1 at 0.0000 0.0000 0.6328
Ge ×1 at 0.0000 0.0000 0.3669
Ge ×1 at 0.5000 0.5000 0.8720
P ×1 at 0.5000 0.5000 0.1345
Volume 166.8 Å³ per formula unit, formation energy -8.45 eV per formula unit

---

### K2LuZrP3O12
Space group P2_13 (No. 198), 76 atoms in the conventional cell
Cell: a = 10.255 Å
K ×4 at 0.0669 0.4331 0.5669
K ×4 at 0.1993 0.8007 0.3007
Lu ×4 at 0.1471 0.1471 0.1471
Zr ×4 at 0.0867 0.5867 0.9133
P ×12 at 0.0340 0.7711 0.6290
O ×12 at 0.0028 0.4154 0.8527
O ×12 at 0.0403 0.5623 0.2984
O ×12 at 0.0222 0.7073 0.7646
O ×12 at 0.0762 0.3278 0.2389
Volume 269.6 Å³ per formula unit, formation energy -58.52 eV per formula unit

# Crystal structures (±5 kJ/mol per atom)

LaNiAs
Space group P6_3/mmc (No. 194), 12 atoms in the conventional cell
Cell: a = 4.157 Å, c = 16.294 Å
La ×2 at 0.0000 0.0000 0.7500; neighbours 6 Ni at 3.13 Å, 6 As at 3.16 Å, 8 La at 4.07–4.16 Å
La ×2 at 0.0000 0.0000 0.5000; neighbours 6 As at 3.14 Å, 6 Ni at 3.16 Å, 8 La at 4.07–4.16 Å
Ni ×4 at 0.6667 0.3333 0.6265; neighbours 3 As at 2.40 Å, 6 La at 3.13–3.16 Å
As ×4 at 0.6667 0.3333 0.1240; neighbours 3 Ni at 2.40 Å, 6 La at 3.14–3.16 Å
Volume 61.0 Å³ per formula unit, formation energy -342 kJ/mol
Same arrangement of atoms: ErNiP, SmNiP, LaNiP, LuNiP

FeSCl7
Space group P2_1/c (No. 14), 36 atoms in the conventional cell
Cell: a = 6.342 Å, b = 12.435 Å, c = 13.061 Å, β = 105.58 °
Fe ×4 at 0.9201 0.5301 0.2816; neighbours 4 Cl at 2.19–2.21 Å
S ×4 at 0.4750 0.7660 0.4132; neighbours 3 Cl at 1.98 Å
Cl ×4 at 0.6057 0.6120 0.2632; neighbours 1 Fe at 2.19 Å
Cl ×4 at 0.6915 0.6908 0.5287; neighbours 1 S at 1.98 Å
Cl ×4 at 0.3094 0.8488 0.4958; neighbours 1 S at 1.98 Å
Cl ×4 at 0.6632 0.8794 0.3760; neighbours 1 S at 1.99 Å
Cl ×4 at 0.1626 0.5814 0.4270; neighbours 1 Fe at 2.19 Å
Cl ×4 at 0.8776 0.3539 0.2866; neighbours 1 Fe at 2.21 Å
Cl ×4 at 0.0257 0.5663 0.1382; neighbours 1 Fe at 2.20 Å
Volume 248.0 Å³ per formula unit, formation energy -545 kJ/mol